## Relaxed crystal structure (computed, machine-learned potential, ±0.05 eV per atom)

Cr2H28C10N6O7
Space group P2_1 (No. 4), 106 atoms in the conventional cell
Cell: a = 8.104 Å, b = 11.543 Å, c = 10.493 Å, β = 107.76 °
Cr ×2 at 0.8251 0.5922 0.6901; neighbours 4 O at 1.61–1.78 Å
Cr ×2 at 0.3963 0.9024 0.2054; neighbours 4 O at 1.61–1.79 Å
H ×2 at 0.8115 0.7575 0.2263; neighbours 1 C at 1.09 Å
H ×2 at 0.2951 0.7548 0.7248; neighbours 1 C at 1.09 Å
H ×2 at 0.9630 0.3556 0.4175; neighbours 1 C at 1.09 Å
H ×2 at 0.4903 0.1460 0.9353; neighbours 1 C at 1.09 Å
H ×2 at 0.0337 0.7897 0.2988; neighbours 1 C at 1.09 Å
H ×2 at 0.5160 0.7161 0.7950; neighbours 1 C at 1.09 Å
H ×2 at 0.0787 0.4247 0.5699; neighbours 1 C at 1.09 Å
H ×2 at 0.6199 0.0721 0.0799; neighbours 1 C at 1.09 Å
H ×2 at 0.2431 0.6580 0.4148; neighbours 1 C at 1.09 Å
H ×2 at 0.7419 0.8380 0.9005; neighbours 1 C at 1.09 Å
H ×2 at 0.8733 0.4299 0.1025; neighbours 1 N at 1.02 Å
H ×2 at 0.3780 0.0856 0.6134; neighbours 1 N at 1.02 Å
H ×2 at 0.0050 0.5747 0.0281; neighbours 1 C at 1.09 Å
H ×2 at 0.4962 0.9356 0.5291; neighbours 1 C at 1.09 Å
H ×2 at 0.1916 0.3422 0.4800; neighbours 1 C at 1.09 Å
H ×2 at 0.7198 0.1537 0.9799; neighbours 1 C at 1.09 Å
H ×2 at 0.1465 0.6370 0.5451; neighbours 1 C at 1.09 Å
H ×2 at 0.6552 0.8542 0.0374; neighbours 1 C at 1.09 Å
H ×2 at 0.0005 0.7255 0.0577; neighbours 1 C at 1.09 Å
H ×2 at 0.4981 0.7841 0.5574; neighbours 1 C at 1.09 Å
H ×2 at 0.3280 0.5532 0.5418; neighbours 1 C at 1.09 Å
H ×2 at 0.8383 0.9344 0.0346; neighbours 1 C at 1.09 Å
H ×2 at 0.0330 0.3489 0.2189; neighbours 1 N at 1.02 Å
H ×2 at 0.5501 0.1571 0.7287; neighbours 1 N at 1.02 Å
H ×2 at 0.8060 0.6427 0.0173; neighbours 1 C at 1.09 Å
H ×2 at 0.3001 0.8629 0.5156; neighbours 1 C at 1.09 Å
H ×2 at 0.9231 0.6939 0.3803; neighbours 1 C at 1.09 Å
H ×2 at 0.4141 0.8146 0.8801; neighbours 1 C at 1.09 Å
C ×2 at 0.2099 0.5946 0.4795; neighbours 3 H at 1.09 Å, 1 N at 1.45 Å
C ×2 at 0.7166 0.8981 0.9718; neighbours 3 H at 1.09 Å, 1 N at 1.46 Å
C ×2 at 0.0823 0.4004 0.4705; neighbours 3 H at 1.09 Å, 1 N at 1.46 Å
C ×2 at 0.6101 0.0981 0.9781; neighbours 3 H at 1.09 Å, 1 N at 1.46 Å
C ×2 at 0.9446 0.6421 0.0707; neighbours 3 H at 1.09 Å, 1 N at 1.45 Å
C ×2 at 0.4382 0.8661 0.5704; neighbours 3 H at 1.09 Å, 1 N at 1.45 Å
C ×2 at 0.9360 0.7221 0.2851; neighbours 3 H at 1.09 Å, 1 N at 1.46 Å
C ×2 at 0.4226 0.7865 0.7835; neighbours 3 H at 1.09 Å, 1 N at 1.45 Å
C ×2 at 0.0141 0.5188 0.2686; neighbours 3 N at 1.33 Å
C ×2 at 0.5183 0.9868 0.7714; neighbours 3 N at 1.33 Å
N ×2 at 0.0972 0.5062 0.3993; neighbours 3 C at 1.34–1.46 Å
N ×2 at 0.6083 0.9930 0.9010; neighbours 3 C at 1.33–1.46 Å
N ×2 at 0.9777 0.6239 0.2135; neighbours 3 C at 1.34–1.46 Å
N ×2 at 0.4676 0.8840 0.7127; neighbours 3 C at 1.34–1.45 Å
N ×2 at 0.9669 0.4246 0.1924; neighbours 2 H at 1.02 Å, 1 C at 1.33 Å
N ×2 at 0.4786 0.0839 0.6996; neighbours 2 H at 1.02 Å, 1 C at 1.33 Å
O ×2 at 0.9912 0.5177 0.7721; neighbours 1 Cr at 1.61 Å
O ×2 at 0.6017 0.8808 0.2466; neighbours 1 Cr at 1.61 Å
O ×2 at 0.8159 0.5993 0.5334; neighbours 1 Cr at 1.63 Å
O ×2 at 0.3215 0.9305 0.0462; neighbours 1 Cr at 1.63 Å
O ×2 at 0.8331 0.7216 0.7532; neighbours 1 Cr at 1.63 Å
O ×2 at 0.3025 0.7882 0.2420; neighbours 1 Cr at 1.63 Å
O ×2 at 0.6315 0.5247 0.6988; neighbours 2 Cr at 1.78 Å
Volume 467.4 Å³ per formula unit, formation energy -22.01 eV per formula unit


## Relaxed crystal structures

CrC6N9
Space group C2 (No. 5), 64 atoms in the conventional cell
Cell: a = 6.544 Å, b = 13.533 Å, c = 11.026 Å, β = 90.41 °
Cr ×2 at 0.0000 0.2738 0.0000; neighbours 6 N at 2.02–2.04 Å
Cr ×2 at 0.5000 0.2262 0.5000; neighbours 6 N at 2.02–2.04 Å
C ×4 at 0.3385 0.1234 0.0276; neighbours 2 N at 1.17–1.29 Å
C ×4 at 0.8379 0.3767 0.4726; neighbours 2 N at 1.17–1.29 Å
C ×4 at 0.8265 0.1651 0.6670; neighbours 2 N at 1.18–1.29 Å
C ×4 at 0.3227 0.3348 0.8332; neighbours 2 N at 1.18–1.29 Å
C ×4 at 0.8506 0.1235 0.3681; neighbours 2 N at 1.17–1.29 Å
C ×4 at 0.3536 0.3765 0.1317; neighbours 2 N at 1.17–1.29 Å
N ×2 at 0.5000 0.0734 0.0000; neighbours 2 C at 1.29 Å
N ×2 at 0.0000 0.4268 0.5000; neighbours 2 C at 1.29 Å
N ×4 at 0.1903 0.1655 0.0555; neighbours 1 C at 1.17 Å, 1 Cr at 2.02 Å
N ×4 at 0.6891 0.3345 0.4447; neighbours 1 C at 1.17 Å, 1 Cr at 2.02 Å
N ×4 at 0.9796 0.1080 0.6882; neighbours 2 C at 1.29 Å
N ×4 at 0.4752 0.3920 0.8121; neighbours 2 C at 1.29 Å
N ×4 at 0.6811 0.2145 0.6507; neighbours 1 C at 1.18 Å, 1 Cr at 2.04 Å
N ×4 at 0.1776 0.2855 0.8493; neighbours 1 C at 1.18 Å, 1 Cr at 2.04 Å
N ×4 at 0.6950 0.1315 0.4183; neighbours 1 C at 1.17 Å, 1 Cr at 2.02 Å
N ×4 at 0.1967 0.3686 0.0816; neighbours 1 C at 1.17 Å, 1 Cr at 2.02 Å
Volume 244.1 Å³ per formula unit, formation energy 6.28 eV per formula unit

---

Rb2HgGaBr6
Space group Fm-3m (No. 225), 40 atoms in the conventional cell
Cell: a = 10.775 Å
Rb ×8 at 0.7500 0.7500 0.7500; neighbours 12 Br at 3.81 Å
Ga ×4 at 0.0000 0.0000 0.0000; neighbours 6 Br at 2.57 Å
Hg ×4 at 0.0000 0.0000 0.5000; neighbours 6 Br at 2.82 Å
Br ×24 at 0.7383 0.0000 0.5000; neighbours 1 Ga at 2.57 Å, 1 Hg at 2.82 Å, 4 Rb at 3.81 Å
Volume 312.8 Å³ per formula unit, formation energy −12.08 eV per formula unit

---

Gd2RuZn
Space group Fm-3m (No. 225), 16 atoms in the conventional cell
Cell: a = 6.975 Å
Gd ×8 at 0.7500 0.7500 0.7500; neighbours 4 Zn at 3.02 Å, 4 Ru at 3.02 Å, 6 Gd at 3.49 Å
Zn ×4 at 0.5000 0.5000 0.0000; neighbours 8 Gd at 3.02 Å
Ru ×4 at 0.0000 0.5000 0.0000; neighbours 8 Gd at 3.02 Å
Volume 84.8 Å³ per formula unit, formation energy −1.15 eV per formula unit

---

YN
Space group P6_3/mmc (No. 194), 4 atoms in the conventional cell
Cell: a = 4.009 Å, c = 4.879 Å
Y ×2 at 0.3333 0.6667 0.7500; neighbours 5 N at 2.31–2.44 Å
N ×2 at 0.3333 0.6667 0.2500; neighbours 5 Y at 2.31–2.44 Å
Volume 34.0 Å³ per formula unit, formation energy −3.57 eV per formula unit

---

CsMo6Se7
Space group R-3 (No. 148), 84 atoms in the conventional cell
Cell: a = 9.623 Å, c = 24.532 Å
Cs ×6 at 0.3333 0.6667 0.2937; neighbours 10 Se at 3.57–3.78 Å
Mo ×18 at 0.4996 0.3129 0.1948; neighbours 5 Se at 2.52–2.66 Å, 4 Mo at 2.63–2.79 Å
Mo ×18 at 0.5146 0.1657 0.2890; neighbours 4 Se at 2.57–2.68 Å, 6 Mo at 2.67–2.79 Å
Se ×18 at 0.9670 0.2924 0.0478; neighbours 4 Mo at 2.58–2.68 Å, 2 Cs at 3.57–3.78 Å
Se ×18 at 0.6266 0.6231 0.2029; neighbours 4 Mo at 2.57–2.63 Å, 1 Cs at 3.78 Å
Se ×6 at 0.0000 0.0000 0.2205; neighbours 3 Mo at 2.52 Å, 1 Cs at 3.74 Å
Volume 327.9 Å³ per formula unit, formation energy −9.90 eV per formula unit

---

Ta3Al2C
Space group P4_132 (No. 213), 24 atoms in the conventional cell
Cell: a = 7.046 Å
Ta ×12 at 0.7955 0.9545 0.3750; neighbours 2 C at 2.20 Å, 6 Al at 2.90–3.00 Å, 8 Ta at 2.94–3.64 Å
Al ×8 at 0.1801 0.8199 0.3199; neighbours 3 Al at 2.61 Å, 9 Ta at 2.90–3.00 Å
C ×4 at 0.8750 0.1250 0.6250; neighbours 6 Ta at 2.20 Å
Volume 87.5 Å³ per formula unit, formation energy −3.00 eV per formula unit

---

PbInRh3S2
Space group R-3m (No. 166), 21 atoms in the conventional cell
Cell: a = 5.617 Å, c = 13.553 Å
In ×3 at 0.6667 0.3333 0.3333; neighbours 2 S at 2.90 Å
Rh ×9 at 0.8333 0.6667 0.6667; neighbours 2 S at 2.29 Å
Pb ×3 at 0.6667 0.3333 0.8333; neighbours 6 S at 3.31 Å
S ×6 at 0.6667 0.3333 0.1191; neighbours 3 Rh at 2.29 Å, 1 In at 2.90 Å, 3 Pb at 3.31 Å
Volume 123.4 Å³ per formula unit, formation energy −3.62 eV per formula unit

---

YFeO3
Space group P6_3/mmc (No. 194), 10 atoms in the conventional cell
Cell: a = 3.512 Å, c = 11.628 Å
Y ×2 at 0.0000 0.0000 0.0000; neighbours 8 O at 2.26–2.91 Å
Fe ×2 at 0.6667 0.3333 0.2500; neighbours 5 O at 1.91–2.03 Å
O ×2 at 0.0000 0.0000 0.7500; neighbours 3 Fe at 2.03 Å, 2 Y at 2.91 Å
O ×4 at 0.3333 0.6667 0.9144; neighbours 1 Fe at 1.91 Å, 3 Y at 2.26 Å
Volume 62.1 Å³ per formula unit, formation energy −14.29 eV per formula unit


## Relaxed crystal structure (±0.03 eV per atom)

### Na3CrC6O17
Space group C2/c (No. 15), 216 atoms in the conventional cell
Cell: a = 17.444 Å, b = 12.692 Å, c = 14.027 Å, β = 109.68 °
Na ×8 at 0.3919 0.1059 0.5145; neighbours 7 O at 2.28–2.96 Å
Na ×4 at 0.5000 0.4969 0.2500; neighbours 8 O at 2.38–2.79 Å
Na ×8 at 0.3329 0.5113 0.4453; neighbours 6 O at 2.32–2.70 Å
Na ×4 at 0.5000 0.7817 0.2500; neighbours 6 O at 2.30–2.47 Å
Cr ×8 at 0.3088 0.1317 0.2747; neighbours 6 O at 1.94–1.98 Å
C ×8 at 0.6283 0.3323 0.1890; neighbours 2 O at 1.23–1.29 Å, 1 C at 1.55 Å
C ×8 at 0.9253 0.4759 0.3268; neighbours 2 O at 1.22–1.29 Å, 1 C at 1.55 Å
C ×8 at 0.6823 0.5869 0.3453; neighbours 2 O at 1.22–1.29 Å, 1 C at 1.55 Å
C ×8 at 0.3565 0.6374 0.2606; neighbours 2 O at 1.22–1.28 Å, 1 C at 1.55 Å
C ×8 at 0.3858 0.2937 0.2131; neighbours 2 O at 1.22–1.29 Å, 1 C at 1.55 Å
C ×8 at 0.1377 0.4442 0.2763; neighbours 2 O at 1.22–1.28 Å, 1 C at 1.55 Å
O ×8 at 0.5522 0.3501 0.5058; neighbours 1 Na at 2.58 Å
O ×8 at 0.1631 0.7643 0.1490; neighbours 1 C at 1.29 Å, 1 Cr at 1.97 Å, 1 Na at 2.96 Å
O ×8 at 0.7599 0.5740 0.3719; neighbours 1 C at 1.29 Å, 1 Cr at 1.98 Å, 1 Na at 2.52 Å
O ×8 at 0.2024 0.5006 0.3050; neighbours 1 C at 1.28 Å, 1 Cr at 1.98 Å, 1 Na at 2.46 Å
O ×8 at 0.3255 0.8415 0.4776; neighbours 2 O at 1.26 Å
O ×8 at 0.4197 0.3502 0.1693; neighbours 1 C at 1.22 Å, 1 Na at 2.38 Å
O ×8 at 0.6080 0.4219 0.1573; neighbours 1 C at 1.23 Å, 2 Na at 2.33–2.79 Å
O ×8 at 0.2793 0.2292 0.5298; neighbours 1 O at 1.20 Å, 1 Na at 2.57 Å
O ×8 at 0.9821 0.4165 0.3676; neighbours 1 C at 1.22 Å, 2 Na at 2.28–2.47 Å
O ×8 at 0.5695 0.6479 0.2036; neighbours 1 C at 1.22 Å, 2 Na at 2.30–2.47 Å
O ×8 at 0.3831 0.9056 0.5157; neighbours 1 O at 1.26 Å, 1 Na at 2.55 Å
O ×8 at 0.6394 0.5639 0.3955; neighbours 1 C at 1.22 Å, 2 Na at 2.32–2.73 Å
O ×8 at 0.0885 0.5654 0.1392; neighbours 1 C at 1.29 Å, 1 Cr at 1.98 Å, 1 Na at 2.35 Å
O ×8 at 0.1222 0.3707 0.3234; neighbours 1 C at 1.22 Å, 2 Na at 2.32–2.39 Å
O ×8 at 0.3054 0.6644 0.3042; neighbours 1 C at 1.28 Å, 1 Cr at 1.97 Å, 1 Na at 2.70 Å
O ×8 at 0.1431 0.7009 0.3147; neighbours 1 C at 1.29 Å, 1 Cr at 1.94 Å
O ×8 at 0.2564 0.8658 0.4813; neighbours 1 O at 1.26 Å, 1 Na at 2.65 Å
Volume 365.5 Å³ per formula unit, formation energy -31.45 eV per formula unit